Crystal structures (computed, ±0.07 eV/atom)

Sr3Pa
Space group Pm-3m (No. 221), 4 atoms in the conventional cell
Cell: a = 5.625 Å
Sr ×3 at 0.5000 0.0000 0.0000; neighbours 4 Pa at 3.98 Å, 8 Sr at 3.98 Å
Pa ×1 at 0.5000 0.5000 0.5000; neighbours 12 Sr at 3.98 Å
Volume 178.0 Å³ per formula unit, formation energy 0.667 eV/atom

---

PaTa
Space group P-6m2 (No. 187), 2 atoms in the conventional cell
Cell: a = 3.047 Å, c = 5.403 Å
Pa ×1 at 0.0000 0.0000 0.0000; neighbours 6 Pa at 3.05 Å, 12 Ta at 3.22–4.44 Å
Ta ×1 at 0.6667 0.3333 0.5000; neighbours 6 Ta at 3.05 Å, 12 Pa at 3.22–4.44 Å
Volume 43.4 Å³ per formula unit, formation energy 0.270 eV/atom

---

Pa3Ta
Space group P6_3/mmc (No. 194), 8 atoms in the conventional cell
Cell: a = 6.277 Å, c = 5.559 Å
Pa ×6 at 0.3498 0.1749 0.7500; neighbours 14 Pa at 2.98–4.71 Å, 4 Ta at 3.14–3.27 Å
Ta ×2 at 0.6667 0.3333 0.2500; neighbours 12 Pa at 3.14–3.27 Å
Volume 94.8 Å³ per formula unit, formation energy 0.184 eV/atom

---

TbPa
Space group P-6m2 (No. 187), 2 atoms in the conventional cell
Cell: a = 3.314 Å, c = 5.755 Å
Tb ×1 at 0.3333 0.6667 0.0000; neighbours 6 Tb at 3.31 Å, 12 Pa at 3.46–4.79 Å
Pa ×1 at 0.6667 0.3333 0.5000; neighbours 6 Pa at 3.31 Å, 12 Tb at 3.46–4.79 Å
Volume 54.8 Å³ per formula unit, formation energy 0.133 eV/atom

---

Pa3Tc
Space group Fm-3m (No. 225), 16 atoms in the conventional cell
Cell: a = 7.032 Å
Pa ×8 at 0.7500 0.7500 0.2500; neighbours 22 Pa at 3.04–4.97 Å, 4 Tc at 3.04 Å
Pa ×4 at 0.5000 0.5000 0.5000; neighbours 20 Pa at 3.04–4.97 Å, 6 Tc at 3.52 Å
Tc ×4 at 0.5000 0.0000 0.5000; neighbours 14 Pa at 3.04–3.52 Å
Volume 86.9 Å³ per formula unit, formation energy 0.052 eV/atom

---

PaTc3
Space group I4/mmm (No. 139), 8 atoms in the conventional cell
Cell: a = 4.300 Å, c = 7.228 Å
Pa ×2 at 0.5000 0.5000 0.5000; neighbours 14 Tc at 2.81–3.61 Å, 12 Pa at 4.30–4.72 Å
Tc ×4 at 0.5000 0.0000 0.7500; neighbours 4 Pa at 2.81 Å, 10 Tc at 2.81–3.61 Å
Tc ×2 at 0.5000 0.5000 0.0000; neighbours 8 Tc at 2.81 Å, 6 Pa at 3.04–3.61 Å
Volume 66.8 Å³ per formula unit, formation energy 0.065 eV/atom